Bond lengths by coordination number (computed)

bond       neighbours  average length, median (Å)  average length, middle 80% (Å)  crystals  example
As(III)–O  3           1.77                        1.76–1.79                       24        Ba2As6O11
Sb(III)–O  3           1.97                        1.94–2.03                       89        BaZnSb4O8
Bi(III)–O  3           2.07                        2.05–2.11                       41        LiBi3O5

* * *

As(V)–O: neighbours 6; average length, median 1.82 Å; average length, middle 80% 1.81–1.87 Å; crystals 11; example AsPO5. Sb(V)–O: neighbours 6; average length, median 1.98 Å; average length, middle 80% 1.95–2.00 Å; crystals 172; example KNdYSbO6. Bi(V)–O: neighbours 6; average length, median 2.08 Å; average length, middle 80% 2.05–2.11 Å; crystals 113; example BaCaGdBiO6.